Crystal structures (computed, machine-learned potential, ±1.2 kcal/mol per atom)

Mg5Sc
Space group Cmmm (No. 65), 12 atoms in the conventional cell
Cell: a = 3.870 Å, b = 14.496 Å, c = 4.858 Å
Mg ×4 at 0.5000 0.8370 0.5000; neighbours 10 Mg at 3.05–3.45 Å, 2 Sc at 3.39 Å
Mg ×2 at 0.0000 0.0000 0.5000; neighbours 8 Mg at 3.05–3.44 Å, 4 Sc at 3.11 Å
Mg ×4 at 0.0000 0.8321 0.0000; neighbours 10 Mg at 3.07–3.45 Å, 2 Sc at 3.11 Å
Sc ×2 at 0.5000 0.0000 0.0000; neighbours 12 Mg at 3.11–3.39 Å, 2 Sc at 3.87 Å
Volume 136.3 Å³ per formula unit, formation energy -2 kcal/mol

MgSc2
Space group C2/m (No. 12), 12 atoms in the conventional cell
Cell: a = 11.958 Å, b = 3.277 Å, c = 7.622 Å, β = 104.57 °
Mg ×4 at 0.6392 0.0000 0.0265; neighbours 7 Sc at 3.22–3.26 Å, 5 Mg at 3.23–3.28 Å
Sc ×4 at 0.9757 0.0000 0.6940; neighbours 8 Sc at 3.15–3.28 Å, 4 Mg at 3.23–3.25 Å
Sc ×4 at 0.6966 0.0000 0.6356; neighbours 9 Sc at 3.15–3.28 Å, 3 Mg at 3.22–3.26 Å
Volume 72.3 Å³ per formula unit, formation energy -1 kcal/mol

MgSc5
Space group Amm2 (No. 38), 12 atoms in the conventional cell
Cell: a = 5.201 Å, b = 3.303 Å, c = 17.066 Å
Mg ×2 at 0.0000 0.0000 0.7761; neighbours 10 Sc at 3.21–3.35 Å, 2 Mg at 3.30 Å
Sc ×2 at 0.5000 0.5000 0.5014; neighbours 12 Sc at 3.21–3.33 Å
Sc ×2 at 0.5000 0.5000 0.8318; neighbours 4 Mg at 3.22 Å, 8 Sc at 3.26–3.33 Å
Sc ×2 at 0.5000 0.0000 0.6659; neighbours 2 Mg at 3.21 Å, 10 Sc at 3.22–3.30 Å
Sc ×2 at 0.0000 0.5000 0.9473; neighbours 10 Sc at 3.22–3.30 Å, 2 Mg at 3.35 Å
Sc ×2 at 0.0000 0.5000 0.6113; neighbours 10 Sc at 3.21–3.30 Å, 2 Mg at 3.26 Å
Volume 146.6 Å³ per formula unit, formation energy 3 kcal/mol